Crystal structures (computed, ±0.7 kcal/mol per atom)

### In5S4
Space group Pa-3 (No. 205), 72 atoms in the conventional cell
Cell: a = 12.324 Å
In ×8 at 0.7783 0.7783 0.7783
In ×8 at 0.9216 0.9216 0.9216
In ×24 at 0.7718 0.5324 0.5792
S ×24 at 0.8293 0.5833 0.7730
S ×8 at 0.5769 0.5769 0.5769
Volume 234.0 Å³ per formula unit, formation energy -103 kcal/mol

### In3S
Space group Pm-3m (No. 221), 4 atoms in the conventional cell
Cell: a = 4.606 Å
In ×3 at 0.0000 0.5000 0.5000
S ×1 at 0.0000 0.0000 0.0000
Volume 97.7 Å³ per formula unit, formation energy -5 kcal/mol

### InS
Space group Pnnm (No. 58), 8 atoms in the conventional cell
Cell: a = 4.509 Å, b = 10.563 Å, c = 3.924 Å
In ×4 at 0.3740 0.1188 0.5000
S ×4 at 0.4765 0.6529 0.5000
Volume 46.7 Å³ per formula unit, formation energy -31 kcal/mol